Crystal structures (computed, ±0.7 kcal/mol per atom)

Na5Fe11O16
Space group P-1 (No. 2), 32 atoms in the conventional cell
Cell: a = 6.039 Å, b = 6.054 Å, c = 10.697 Å, α = 105.71 °, β = 90.00 °, γ = 119.43 °
Na ×1 at 0.0000 0.5000 0.0000; neighbours 6 O at 2.31 Å
Na ×1 at 0.5000 0.5000 0.0000; neighbours 6 O at 2.30–2.33 Å
Na ×1 at 0.0000 0.5000 0.5000; neighbours 6 O at 2.24–2.30 Å
Na ×1 at 0.0000 0.0000 0.0000; neighbours 6 O at 2.30–2.34 Å
Na ×1 at 0.5000 0.5000 0.5000; neighbours 6 O at 2.24–2.31 Å
Fe ×2 at 0.7494 0.5011 0.2527; neighbours 6 O at 2.02–2.20 Å
Fe ×1 at 0.5000 0.0000 0.0000; neighbours 6 O at 2.07–2.29 Å
Fe ×2 at 0.2500 0.0014 0.7499; neighbours 6 O at 2.01–2.06 Å
Fe ×2 at 0.2472 0.9981 0.2503; neighbours 6 O at 2.03–2.07 Å
Fe ×1 at 0.0000 0.0000 0.5000; neighbours 6 O at 2.06–2.25 Å
Fe ×2 at 0.2484 0.4976 0.2509; neighbours 6 O at 2.06–2.26 Å
Fe ×1 at 0.5000 0.0000 0.5000; neighbours 6 O at 2.10–2.23 Å
O ×2 at 0.8597 0.2537 0.1440; neighbours 4 Fe at 2.01–2.21 Å, 2 Na at 2.31–2.33 Å
O ×2 at 0.1275 0.7453 0.3626; neighbours 5 Fe at 2.05–2.25 Å, 1 Na at 2.24 Å
O ×2 at 0.6059 0.2109 0.8655; neighbours 4 Fe at 2.04–2.26 Å, 2 Na at 2.30 Å
O ×2 at 0.8826 0.7649 0.1491; neighbours 3 Fe at 2.02 Å, 3 Na at 2.30–2.33 Å
O ×2 at 0.1046 0.2106 0.3664; neighbours 4 Fe at 2.04–2.23 Å, 2 Na at 2.29–2.31 Å
O ×2 at 0.3926 0.7830 0.6344; neighbours 4 Fe at 2.06–2.20 Å, 2 Na at 2.28–2.30 Å
O ×2 at 0.3664 0.2441 0.6328; neighbours 5 Fe at 2.05–2.21 Å, 1 Na at 2.24 Å
O ×2 at 0.3864 0.2635 0.1479; neighbours 4 Fe at 2.03–2.29 Å, 2 Na at 2.30–2.34 Å
Volume 323.7 Å³ per formula unit, formation energy −1222 kcal/mol

Na6FeO4
Space group P4_2/nmc (No. 137), 22 atoms in the conventional cell, origin choice 2
Cell: a = 7.460 Å, c = 5.296 Å
Na ×4 at 0.7500 0.7500 0.1509; neighbours 4 O at 2.24–2.35 Å
Na ×8 at 0.5401 0.0401 0.2500; neighbours 4 O at 2.36 Å
Fe ×2 at 0.7500 0.2500 0.7500; neighbours 4 O at 2.06 Å
O ×8 at 0.4988 0.7500 0.4178; neighbours 1 Fe at 2.06 Å, 6 Na at 2.24–2.37 Å
Volume 147.3 Å³ per formula unit, formation energy −366 kcal/mol
Same arrangement of atoms: Li6CuS4, Na6CuO4, Na6MgO4

NaFe2O4
Space group Pmmn (No. 59), 28 atoms in the conventional cell, origin choice 2
Cell: a = 5.788 Å, b = 11.190 Å, c = 4.995 Å
Na ×2 at 0.2500 0.7500 0.0027; neighbours 6 O at 2.45–2.49 Å
Na ×2 at 0.2500 0.2500 0.3602; neighbours 6 O at 2.28–2.46 Å
Fe ×4 at 0.7500 0.5116 0.0019; neighbours 6 O at 1.97–2.05 Å
Fe ×4 at 0.0000 0.5000 0.5000; neighbours 6 O at 1.89–1.92 Å
O ×8 at 0.5049 0.0929 0.1851; neighbours 3 Fe at 1.89–2.05 Å, 2 Na at 2.45 Å
O ×4 at 0.7500 0.5910 0.3535; neighbours 3 Fe at 1.91–1.97 Å, 1 Na at 2.28 Å
O ×4 at 0.2500 0.5868 0.3409; neighbours 3 Fe at 1.92–2.04 Å, 1 Na at 2.49 Å
Volume 80.9 Å³ per formula unit, formation energy −254 kcal/mol